Crystal structures (calculated, ±0.05 eV/atom)

CrMn3As4
Space group P2/m (No. 10), 8 atoms in the conventional cell
Cell: a = 5.655 Å, b = 3.689 Å, c = 6.382 Å, β = 90.07 °
Mn ×1 at 0.0000 0.5000 0.0000; neighbours 6 As at 2.56 Å, 2 Cr at 2.83 Å, 6 Mn at 3.69 Å
Mn ×1 at 0.5000 0.0000 0.5000; neighbours 6 As at 2.54 Å, 4 Mn at 2.83–3.69 Å
Mn ×1 at 0.0000 0.0000 0.5000; neighbours 6 As at 2.57 Å, 8 Mn at 2.83–3.69 Å
Cr ×1 at 0.5000 0.5000 0.0000; neighbours 6 As at 2.54 Å, 2 Mn at 2.83 Å
As ×2 at 0.7455 0.5000 0.6676; neighbours 1 Cr at 2.54 Å, 5 Mn at 2.54–2.57 Å
As ×2 at 0.2537 0.0000 0.8346; neighbours 2 Cr at 2.54 Å, 4 Mn at 2.55–2.57 Å
Volume 133.1 Å³ per formula unit, formation energy -0.330 eV/atom

---

CrMnAs
Space group P4/nmm (No. 129), 6 atoms in the conventional cell, origin choice 2
Cell: a = 3.625 Å, c = 6.286 Å
Mn ×2 at 0.2500 0.7500 0.0000; neighbours 4 As at 2.48 Å, 8 Mn at 2.56–3.62 Å, 4 Cr at 2.81 Å
Cr ×2 at 0.2500 0.2500 0.6589; neighbours 5 As at 2.45–2.60 Å, 4 Mn at 2.81 Å, 4 Cr at 3.25 Å
As ×2 at 0.2500 0.2500 0.2695; neighbours 5 Cr at 2.45–2.60 Å, 4 Mn at 2.48 Å
Volume 41.3 Å³ per formula unit, formation energy -0.197 eV/atom

---

Na3Cr2As3O12
Space group Ia-3d (No. 230), 160 atoms in the conventional cell
Cell: a = 12.099 Å
Na ×24 at 0.1250 0.5000 0.7500; neighbours 8 O at 2.38–2.51 Å
Cr ×16 at 0.5000 0.5000 0.5000; neighbours 6 O at 1.98 Å
As ×24 at 0.8750 0.0000 0.2500; neighbours 4 O at 1.69 Å
O ×96 at 0.5383 0.4519 0.3481; neighbours 1 As at 1.69 Å, 1 Cr at 1.98 Å, 2 Na at 2.38–2.51 Å
Volume 221.4 Å³ per formula unit, formation energy -1.983 eV/atom
Same arrangement of atoms: Cd3Al2Ge3O12, Na3Li3V2F12, Na3Li3Al2F12, Li3Cr2P3O12

---

CrNiAs
Space group P-62m (No. 189), 9 atoms in the conventional cell
Cell: a = 6.160 Å, c = 3.631 Å
Cr ×3 at 0.4074 0.4074 0.5000; neighbours 5 As at 2.51–2.60 Å, 6 Ni at 2.77–2.85 Å, 4 Cr at 3.23 Å
Ni ×3 at 0.7467 0.7467 0.0000; neighbours 4 As at 2.34–2.39 Å, 2 Ni at 2.70 Å, 6 Cr at 2.77–2.85 Å
As ×2 at 0.6667 0.3333 0.0000; neighbours 3 Ni at 2.34 Å, 6 Cr at 2.60 Å
As ×1 at 0.0000 0.0000 0.5000; neighbours 6 Ni at 2.39 Å, 3 Cr at 2.51 Å
Volume 39.8 Å³ per formula unit, formation energy -0.307 eV/atom
Same arrangement of atoms: CrFeAs, CrRhAs

---

CrAs2O7
Space group P2_1/c (No. 14), 40 atoms in the conventional cell
Cell: a = 6.402 Å, b = 8.995 Å, c = 9.199 Å, β = 102.40 °
Cr ×4 at 0.3048 0.8795 0.1779; neighbours 5 O at 1.74–1.93 Å
As ×4 at 0.9401 0.6646 0.2694; neighbours 4 O at 1.64–1.71 Å
As ×4 at 0.6055 0.7268 0.4562; neighbours 5 O at 1.66–1.89 Å
O ×4 at 0.3636 0.7193 0.5291; neighbours 1 Cr at 1.74 Å, 1 As at 1.82 Å
O ×4 at 0.9406 0.4790 0.3021; neighbours 1 As at 1.70 Å, 1 Cr at 1.85 Å
O ×4 at 0.8821 0.7525 0.4188; neighbours 2 As at 1.69–1.89 Å
O ×4 at 0.7179 0.6979 0.1319; neighbours 2 As at 1.71–1.76 Å
O ×4 at 0.5753 0.9423 0.8818; neighbours 1 As at 1.66 Å, 1 Cr at 1.91 Å
O ×4 at 0.1715 0.7999 0.7287; neighbours 1 As at 1.64 Å, 1 Cr at 1.93 Å
O ×4 at 0.5141 0.6263 0.8394; neighbours 1 As at 1.72 Å, 1 Cr at 1.77 Å
Volume 129.3 Å³ per formula unit, formation energy -1.438 eV/atom

---

CrAsO6
Space group Pbca (No. 61), 64 atoms in the conventional cell
Cell: a = 8.796 Å, b = 9.632 Å, c = 10.219 Å
Cr ×8 at 0.3460 0.6813 0.1391; neighbours 6 O at 1.56–2.12 Å
As ×8 at 0.0435 0.8661 0.1552; neighbours 4 O at 1.67–1.73 Å
O ×8 at 0.5033 0.5338 0.1436; neighbours 1 As at 1.67 Å, 1 Cr at 1.98 Å
O ×8 at 0.2319 0.8500 0.1288; neighbours 1 As at 1.69 Å, 1 Cr at 1.91 Å
O ×8 at 0.4421 0.7671 0.4554; neighbours 1 As at 1.73 Å, 1 Cr at 2.12 Å
O ×8 at 0.2553 0.6080 0.0130; neighbours 1 Cr at 1.67 Å
O ×8 at 0.2644 0.6204 0.2621; neighbours 1 Cr at 1.56 Å
O ×8 at 0.0060 0.7970 0.3034; neighbours 1 As at 1.69 Å, 1 Cr at 1.89 Å
Volume 108.2 Å³ per formula unit, formation energy -1.088 eV/atom